Crystal structures (computed, machine-learned potential, ±0.05 eV/atom)

### CaMn2As2
Space group P-3m1 (No. 164), 5 atoms in the conventional cell
Cell: a = 4.244 Å, c = 6.992 Å
Ca ×1 at 0.0000 0.0000 0.5000; neighbours 6 As at 3.03 Å, 6 Mn at 3.60 Å, 6 Ca at 4.24 Å
Mn ×2 at 0.3333 0.6667 0.1236; neighbours 4 As at 2.58–2.59 Å, 3 Mn at 3.00 Å, 3 Ca at 3.60 Å
As ×2 at 0.6667 0.3333 0.2452; neighbours 4 Mn at 2.58–2.59 Å, 3 Ca at 3.03 Å
Volume 109.1 Å³ per formula unit, formation energy -0.830 eV/atom

### Mg2PmDy
Space group Fm-3m (No. 225), 16 atoms in the conventional cell
Cell: a = 7.595 Å
Pm ×4 at 0.0000 0.0000 0.0000; neighbours 8 Mg at 3.29 Å, 6 Dy at 3.80 Å
Dy ×4 at 0.5000 0.5000 0.5000; neighbours 8 Mg at 3.29 Å, 6 Pm at 3.80 Å
Mg ×8 at 0.2500 0.2500 0.2500; neighbours 4 Dy at 3.29 Å, 4 Pm at 3.29 Å
Volume 109.5 Å³ per formula unit, formation energy -0.113 eV/atom

### Ho2FeSi2
Space group C2/m (No. 12), 20 atoms in the conventional cell
Cell: a = 10.391 Å, b = 4.105 Å, c = 9.887 Å, β = 118.96 °
Ho ×4 at 0.0007 0.0000 0.1731; neighbours 7 Si at 2.86–3.25 Å, 4 Fe at 2.94–3.08 Å, 7 Ho at 3.42–4.11 Å
Ho ×4 at 0.3115 0.5000 0.3924; neighbours 6 Si at 2.84–3.13 Å, 2 Fe at 3.21 Å, 9 Ho at 3.44–4.11 Å
Fe ×4 at 0.7278 0.0000 0.8749; neighbours 4 Si at 2.33–2.48 Å, 6 Ho at 2.94–3.21 Å, 2 Fe at 3.07 Å
Si ×4 at 0.1508 0.5000 0.0640; neighbours 3 Fe at 2.33–2.36 Å, 6 Ho at 2.84–3.25 Å
Si ×4 at 0.0031 0.5000 0.3753; neighbours 1 Fe at 2.48 Å, 1 Si at 2.50 Å, 7 Ho at 2.86–3.13 Å
Volume 92.2 Å³ per formula unit, formation energy -0.742 eV/atom

Crystal structure (±0.7 kcal/mol per atom)

CrVO3
Space group C2 (No. 5), 40 atoms in the conventional cell
Cell: a = 9.548 Å, b = 4.988 Å, c = 8.608 Å, β = 107.29 °
V ×4 at 0.0993 0.8754 0.7005; neighbours 6 O at 1.96–2.06 Å, 1 Cr at 2.70 Å
V ×4 at 0.3504 0.3692 0.9502; neighbours 6 O at 1.94–2.06 Å, 1 V at 2.73 Å
Cr ×4 at 0.1042 0.3729 0.2006; neighbours 6 O at 1.96–2.03 Å, 1 V at 2.70 Å
Cr ×4 at 0.3534 0.8760 0.4514; neighbours 6 O at 1.96–2.03 Å
O ×4 at 0.0011 0.5266 0.3474; neighbours 1 V at 1.97 Å, 3 Cr at 1.97–2.03 Å
O ×4 at 0.4989 0.5291 0.8483; neighbours 1 Cr at 1.96 Å, 3 V at 1.96–2.06 Å
O ×2 at 0.5000 0.0612 0.0000; neighbours 2 Cr at 1.96 Å, 2 V at 2.05 Å
O ×4 at 0.2506 0.1814 0.7487; neighbours 2 V at 1.95–2.06 Å, 2 Cr at 1.97–2.03 Å
O ×4 at 0.2504 0.7224 0.5968; neighbours 3 Cr at 1.96–2.02 Å, 1 V at 2.06 Å
O ×4 at 0.2499 0.2244 0.0976; neighbours 3 V at 1.94–2.04 Å, 1 Cr at 2.00 Å
O ×2 at 0.0000 0.0748 0.5000; neighbours 2 V at 1.97 Å, 2 Cr at 2.01 Å
Volume 48.9 Å³ per formula unit, formation energy -283 kcal/mol